Crystal structures (calculated, from a machine-learned potential, ±4 kJ/mol per atom)

Sm2WO6
Space group C2/c (No. 15), 72 atoms in the conventional cell
Cell: a = 16.417 Å, b = 11.180 Å, c = 5.436 Å, β = 107.52 °
Sm ×8 at 0.1724 0.1159 0.8867; neighbours 8 O at 2.22–2.68 Å
Sm ×4 at 0.5000 0.8678 0.7500; neighbours 8 O at 2.29–2.48 Å
Sm ×4 at 0.5000 0.3903 0.7500; neighbours 8 O at 2.26–2.76 Å
W ×8 at 0.3466 0.1466 0.5636; neighbours 5 O at 1.80–2.11 Å
O ×8 at 0.0920 0.9854 0.5784; neighbours 4 Sm at 2.22–2.40 Å
O ×8 at 0.2686 0.7937 0.7692; neighbours 1 W at 1.85 Å, 2 Sm at 2.42–2.47 Å
O ×8 at 0.2681 0.0515 0.6396; neighbours 1 W at 1.81 Å, 2 Sm at 2.46–2.56 Å
O ×8 at 0.3960 0.2212 0.8719; neighbours 1 W at 1.83 Å, 3 Sm at 2.45–2.76 Å
O ×8 at 0.4196 0.0354 0.5163; neighbours 1 W at 1.80 Å, 2 Sm at 2.42–2.48 Å
O ×8 at 0.4231 0.7383 0.9191; neighbours 1 W at 2.11 Å, 3 Sm at 2.29–2.35 Å
Volume 118.9 Å³ per formula unit, formation energy -2820 kJ/mol

LiMo2P3O12
Space group P-1 (No. 2), 36 atoms in the conventional cell
Cell: a = 8.339 Å, b = 8.387 Å, c = 8.909 Å, α = 62.65 °, β = 63.12 °, γ = 60.61 °
Li ×2 at 0.9263 0.2456 0.1329; neighbours 4 O at 1.91–2.24 Å
Mo ×2 at 0.6463 0.6522 0.0561; neighbours 6 O at 1.93–2.08 Å
Mo ×2 at 0.1577 0.1412 0.5710; neighbours 6 O at 1.97–2.09 Å
P ×2 at 0.9714 0.5391 0.2425; neighbours 4 O at 1.49–1.55 Å
P ×2 at 0.2455 0.9708 0.2504; neighbours 4 O at 1.52–1.54 Å
P ×2 at 0.4722 0.7409 0.7428; neighbours 4 O at 1.52–1.54 Å
O ×2 at 0.1153 0.2607 0.7379; neighbours 1 P at 1.53 Å, 1 Mo at 1.97 Å
O ×2 at 0.1774 0.4929 0.7895; neighbours 1 P at 1.55 Å, 1 Mo at 2.02 Å, 1 Li at 2.24 Å
O ×2 at 0.0282 0.3842 0.4017; neighbours 1 P at 1.49 Å, 1 Mo at 2.02 Å
O ×2 at 0.4971 0.5333 0.7909; neighbours 1 P at 1.52 Å, 1 Mo at 2.03 Å
O ×2 at 0.0934 0.8947 0.2909; neighbours 1 P at 1.52 Å, 1 Mo at 1.98 Å
O ×2 at 0.2628 0.8730 0.7482; neighbours 1 P at 1.53 Å, 1 Li at 1.91 Å, 1 Mo at 2.09 Å
O ×2 at 0.5230 0.7695 0.8729; neighbours 1 P at 1.54 Å, 1 Mo at 1.93 Å
O ×2 at 0.1447 0.5441 0.0734; neighbours 1 P at 1.55 Å, 1 Li at 1.95 Å, 1 Mo at 2.05 Å
O ×2 at 0.2271 0.9924 0.4191; neighbours 1 P at 1.53 Å, 1 Mo at 1.97 Å
O ×2 at 0.8023 0.8331 0.8933; neighbours 1 P at 1.54 Å, 1 Li at 1.95 Å, 1 Mo at 2.08 Å
O ×2 at 0.5513 0.1625 0.8145; neighbours 1 P at 1.52 Å, 1 Mo at 1.97 Å
O ×2 at 0.6018 0.8056 0.5580; neighbours 1 P at 1.52 Å, 1 Mo at 1.97 Å
Volume 230.6 Å³ per formula unit, formation energy -3994 kJ/mol

PuPaO4
Space group P4/mmm (No. 123), 6 atoms in the conventional cell
Cell: a = 3.814 Å, c = 5.490 Å
Pu ×1 at 0.0000 0.0000 0.0000; neighbours 8 O at 2.40 Å
Pa ×1 at 0.5000 0.5000 0.5000; neighbours 8 O at 2.30 Å
O ×4 at 0.5000 0.0000 0.7344; neighbours 2 Pa at 2.30 Å, 2 Pu at 2.40 Å
Volume 79.9 Å³ per formula unit, formation energy -2265 kJ/mol
Same arrangement of atoms: PmPaO4, MgTiH4, ErPaO4, CeThO4

Al2Te3
Space group P2_1/c (No. 14), 40 atoms in the conventional cell
Cell: a = 7.154 Å, b = 12.770 Å, c = 14.120 Å, β = 90.10 °
Al ×4 at 0.9185 0.2508 0.3127; neighbours 4 Te at 2.54–2.66 Å
Al ×4 at 0.4301 0.0920 0.3261; neighbours 4 Te at 2.56–2.66 Å
Al ×4 at 0.4205 0.4083 0.3049; neighbours 4 Te at 2.54–2.67 Å
Al ×4 at 0.0692 0.0692 0.1827; neighbours 4 Te at 2.56–2.67 Å
Te ×4 at 0.5901 0.2580 0.4004; neighbours 3 Al at 2.63–2.66 Å
Te ×4 at 0.9183 0.2423 0.1332; neighbours 2 Al at 2.54–2.56 Å
Te ×4 at 0.4267 0.0862 0.1375; neighbours 3 Al at 2.65–2.66 Å
Te ×4 at 0.4143 0.4197 0.1253; neighbours 2 Al at 2.54–2.56 Å
Te ×4 at 0.0950 0.4067 0.3966; neighbours 3 Al at 2.63–2.67 Å
Te ×4 at 0.0726 0.0739 0.3716; neighbours 3 Al at 2.65–2.67 Å
Volume 161.2 Å³ per formula unit, formation energy -273 kJ/mol

PbNb2O6
Space group R-3 (No. 148), 81 atoms in the conventional cell
Cell: a = 10.432 Å, c = 11.522 Å
Nb ×18 at 0.6525 0.6486 0.4811; neighbours 6 O at 1.81–2.17 Å
Pb ×6 at 0.0000 0.0000 0.6780; neighbours 3 O at 2.29 Å
Pb ×3 at 0.3333 0.6667 0.6667; neighbours 12 O at 2.80–2.89 Å
O ×18 at 0.6093 0.6644 0.6635; neighbours 2 Nb at 1.81–2.17 Å, 1 Pb at 2.89 Å
O ×18 at 0.0952 0.1908 0.8087; neighbours 2 Nb at 2.05–2.07 Å, 2 Pb at 2.29–2.80 Å
O ×18 at 0.1517 0.3027 0.4656; neighbours 2 Nb at 1.91–1.94 Å
Volume 120.7 Å³ per formula unit, formation energy -2198 kJ/mol

La
Space group Im-3m (No. 229), 2 atoms in the conventional cell
Cell: a = 4.222 Å
La ×2 at 0.0000 0.0000 0.0000; neighbours 14 La at 3.66–4.22 Å
Volume 37.6 Å³ per formula unit, formation energy 12 kJ/mol
Same arrangement of atoms: Cd, Dy, Gd, Th

* * *

Sm2WO6 polymorphs (±1.4 kcal/mol)

a) P2/c, 116.3 Å³ per formula unit, energy above the lowest 0.0 kcal/mol; a = 7.674 Å, b = 5.420 Å, c = 11.532 Å, β = 104.0 °
   Sm: 8 O at 2.28–3.04 Å
   W: 6 O at 1.84–2.10 Å
   O: 1 W at 1.84–2.10 Å, 2 to 3 Sm at 2.28–3.04 Å

b) P2_12_12_1, 121.7 Å³ per formula unit, energy above the lowest 2.1 kcal/mol; a = 5.297 Å, b = 9.145 Å, c = 10.045 Å
   Sm: 7 to 9 O at 2.27–3.25 Å
   W: 6 O at 1.84–2.01 Å
   O: 1 W at 1.84–2.01 Å, 2 to 3 Sm at 2.27–3.25 Å

c) C2/c, 118.9 Å³ per formula unit, energy above the lowest 0.2 kcal/mol; a = 16.417 Å, b = 11.180 Å, c = 5.436 Å, β = 107.5 °
   Sm: 8 O at 2.22–2.76 Å
   W: 5 O at 1.80–2.11 Å
   O: 2 to 4 Sm at 2.22–2.76 Å, 0 to 1 W at 1.80–2.11 Å

* * *

KSrSmWO6 polymorphs (±7 meV/atom)

a) F-43m, 145.3 Å³ per formula unit, relative energy 33 meV/atom
   K: 12 O at 2.96 Å
   Sr: 12 O at 2.96 Å
   Sm: 6 O at 2.26 Å
   W: 6 O at 1.91 Å
   O: 1 W at 1.91 Å, 1 Sm at 2.26 Å, 2 Sr at 2.96 Å, 2 K at 2.96 Å

b) P4_2nm, 142.7 Å³ per formula unit, relative energy 0 meV/atom
   K: 12 O at 2.72–3.20 Å
   Sr: 8 to 10 O at 2.49–3.36 Å
   Sm: 6 O at 2.24–2.34 Å
   W: 6 O at 1.89–1.95 Å
   O: 1 W at 1.89–1.95 Å, 1 Sm at 2.24–2.34 Å, 1 to 2 Sr at 2.49–3.36 Å, 2 K at 2.72–3.20 Å

* * *

NaBaSmWO6 polymorphs

1) F-43m, 146.5 Å³ per formula unit, relative energy 17 meV/atom
   Ba: 12 O at 2.96 Å
   Na: 12 O at 2.96 Å
   Sm: 6 O at 2.27 Å
   W: 6 O at 1.92 Å
   O: 1 W at 1.92 Å, 1 Sm at 2.27 Å, 2 Na at 2.96 Å, 2 Ba at 2.96 Å

2) Pnnn, 142.9 Å³ per formula unit, relative energy 0 meV/atom
   Ba: 12 O at 2.67–3.34 Å
   Na: 4 to 8 O at 2.55–3.03 Å
   Sm: 6 O at 2.27–2.31 Å
   W: 6 O at 1.92 Å
   O: 1 W at 1.92 Å, 1 Sm at 2.27–2.31 Å, 2 Ba at 2.67–3.34 Å, 1 Na at 2.55–3.03 Å

* * *

KSmW2O8 polymorphs (±8 kJ/mol)

a) Pbcn, 185.1 Å³ per formula unit, energy above the lowest 41.0 kJ/mol; a = 5.171 Å, b = 17.951 Å, c = 7.975 Å
   K: 8 O at 2.67–3.25 Å
   Sm: 8 O at 2.35–2.57 Å
   W: 6 O at 1.73–2.79 Å
   O: 1 to 2 W at 1.73–2.79 Å, 0 to 2 K at 2.67–3.25 Å, 0 to 2 Sm at 2.35–2.57 Å
b) C2/m, 161.5 Å³ per formula unit, energy above the lowest 0.0 kJ/mol; a = 10.071 Å, b = 10.659 Å, c = 7.426 Å, β = 125.9 °
   K: 9 O at 2.53–3.53 Å
   Sm: 8 O at 2.39–2.48 Å
   W: 6 O at 1.77–2.18 Å
   O: 1 to 3 W at 1.77–2.18 Å, 0 to 2 Sm at 2.39–2.48 Å, 1 to 2 K at 2.53–3.53 Å

* * *

Sm2W3O12 polymorphs (±7 meV/atom)

a) P2_1/c, 373.4 Å³ per formula unit, relative energy 68 meV/atom
   Sm: 6 O at 2.29–2.33 Å
   W: 4 O at 1.77 Å
   O: 1 W at 1.77 Å, 1 Sm at 2.29–2.33 Å

b) C2/c, 236.4 Å³ per formula unit, relative energy 0 meV/atom
   Sm: 8 O at 2.35–2.45 Å
   W: 4 to 5 O at 1.74–2.15 Å
   O: 1 to 2 W at 1.74–2.15 Å, 1 to 2 Sm at 2.35–2.45 Å